## Mixtures of solids and their lowest-energy products at 0 K (computed, machine-learned potential)

3 ThF4 + TlF → TlTh3F13
Formation energies (kJ/mol): ThF4 -2114.5; TlF -325.9; TlTh3F13 -6751.5.
ΔE = 1×(-6751.5) − 3×(-2114.5) − 1×(-325.9) ≈ -82 ± 12 kJ/mol

OsCl4 + 2 Mn → Os + 2 MnCl2
Formation energies (kJ/mol): OsCl4 -240.6; Mn 0.0; Os 0.0; MnCl2 -494.2.
ΔE = 1×(0.0) + 2×(-494.2) − 1×(-240.6) − 2×(0.0) ≈ -748 ± 13 kJ/mol

SrS + Pr: no products of lower energy found

LuBr3 + Pd: no products of lower energy found

PCl5 + LaCl3: no products of lower energy found

CuO + Np2O5: no products of lower energy found

TcF4 + 2 Pb → Tc + 2 PbF2
Formation energies (kJ/mol): TcF4 -981; Pb 0; Tc 0; PbF2 -672.
ΔE = 1×(0) + 2×(-672) − 1×(-981) − 2×(0) = -363 ± 13 kJ/mol

Gd2Se3 + USe3: no products of lower energy found

4 HgSe + 4 Rb2Se → Rb2Hg3Se4 + Rb6HgSe4
Formation energies (kJ/mol): HgSe -53.2; Rb2Se -361.6; Rb2Hg3Se4 -628.1; Rb6HgSe4 -1238.8.
ΔE = 1×(-628.1) + 1×(-1238.8) − 4×(-53.2) − 4×(-361.6) ≈ -208 ± 60 kJ/mol

UF6 + TcF4: no products of lower energy found

MnTe + Zr -> Mn + ZrTe   -1.01 ± 0.12 eV
TaCl5 + RhCl3: no products of lower energy found
Hf3N4 + PrN: no products of lower energy found
BeBr2 + Tl: no products of lower energy found
DyF3 + CaF2: no products of lower energy found
Sm2Te3 + 7 In2Te3 -> 2 In7Te10 + 2 SmTe2   -0.31 ± 1.2 eV
Er2Te3 + MoTe2: no products of lower energy found
9 AsF5 + 15 Fe -> 4 As + 5 AsF3 + 15 FeF2   -37.03 ± 0.8 eV
LaBr3 + Tc: no products of lower energy found
LiBr + HoBr3: no products of lower energy found

CuBr2 + AcBr3: no products of lower energy found
Ta2O5 + Ru: no products of lower energy found
GdCl3 + CCl4: no products of lower energy found
GeTe + Al2Te3: no products of lower energy found

Ac2O3 + Ba: no products of lower energy found
FeS + Sn = Fe + SnS   -3 ± 2 kcal/mol